## Relaxed crystal structures (computed, from a machine-learned potential, ±0.03 eV/atom)

### AgYbO2
Space group R-3m (No. 166), 12 atoms in the conventional cell
Cell: a = 3.427 Å, c = 18.519 Å
Yb ×3 at 0.0000 0.0000 0.5000
Ag ×3 at 0.6667 0.3333 0.3333
O ×6 at 0.3333 0.6667 0.5557
Volume 62.8 Å³ per formula unit, formation energy -2.378 eV/atom
Same arrangement of atoms: NiHgO2, CuScO2, CuInO2

---

### Ag2ZnO4
Space group P2/c (No. 13), 28 atoms in the conventional cell
Cell: a = 6.272 Å, b = 5.522 Å, c = 11.103 Å, β = 102.59 °
Zn ×2 at 0.5000 0.6795 0.2500
Zn ×2 at 0.0000 0.5880 0.7500
Ag ×4 at 0.2485 0.5481 0.5167
Ag ×2 at 0.0000 0.0000 0.5000
Ag ×2 at 0.5000 0.0000 0.5000
O ×4 at 0.2866 0.8781 0.5999
O ×4 at 0.1531 0.2504 0.4128
O ×4 at 0.8085 0.6032 0.3348
O ×4 at 0.6357 0.2641 0.6110
Volume 93.8 Å³ per formula unit, formation energy -0.307 eV/atom

---

### Ag2ZnO4
Space group C222_1 (No. 20), 28 atoms in the conventional cell
Cell: a = 3.476 Å, b = 10.535 Å, c = 8.884 Å
Zn ×4 at 0.5000 0.4197 0.2500
Ag ×8 at 0.1185 0.3632 0.5664
O ×8 at 0.2373 0.2227 0.8766
O ×4 at 0.0000 0.4707 0.7500
O ×4 at 0.4683 0.5000 0.5000
Volume 81.3 Å³ per formula unit, formation energy -0.473 eV/atom

---

### Ag2ZnO4
Space group P-1 (No. 2), 28 atoms in the conventional cell
Cell: a = 3.310 Å, b = 9.538 Å, c = 10.631 Å, α = 88.70 °, β = 84.65 °, γ = 83.11 °
Zn ×2 at 0.7891 0.2643 0.6574
Zn ×2 at 0.6596 0.7681 0.8356
Ag ×2 at 0.0382 0.4222 0.8822
Ag ×2 at 0.8149 0.0792 0.3899
Ag ×2 at 0.2404 0.5593 0.6104
Ag ×2 at 0.1884 0.0629 0.8841
O ×2 at 0.1095 0.8689 0.9499
O ×2 at 0.3911 0.3689 0.5316
O ×2 at 0.4752 0.0327 0.2552
O ×2 at 0.1746 0.5313 0.2783
O ×2 at 0.7514 0.6046 0.9486
O ×2 at 0.1077 0.1195 0.5408
O ×2 at 0.7209 0.7566 0.2086
O ×2 at 0.1774 0.7378 0.7084
Volume 82.9 Å³ per formula unit, formation energy -0.422 eV/atom

---

### Ag2ZnO4
Space group P1 (No. 1), 56 atoms in the conventional cell
Cell: a = 6.141 Å, b = 6.165 Å, c = 20.398 Å, α = 94.80 °, β = 92.99 °, γ = 118.44 °
Zn ×1 at 0.7239 0.8698 0.0354
Zn ×1 at 0.7652 0.4267 0.1284
Zn ×1 at 0.2252 0.6641 0.2842
Zn ×1 at 0.2757 0.1804 0.3784
Zn ×1 at 0.7470 0.8598 0.6243
Zn ×1 at 0.9916 0.0228 0.4982
Zn ×1 at 0.2301 0.5469 0.8719
Zn ×1 at 0.5096 0.6995 0.7508
Ag ×1 at 0.2565 0.4157 0.1263
Ag ×1 at 0.4949 0.2892 0.2502
Ag ×1 at 0.2540 0.9119 0.1208
Ag ×1 at 0.7297 0.3670 0.5247
Ag ×1 at 0.7839 0.1818 0.3758
Ag ×1 at 0.7983 0.9852 0.2298
Ag ×1 at 0.2102 0.0175 0.7752
Ag ×1 at 0.7735 0.6748 0.3727
Ag ×1 at 0.2457 0.8578 0.6247
Ag ×1 at 0.2835 0.6992 0.4756
Ag ×1 at 0.2470 0.3580 0.6249
Ag ×1 at 0.7276 0.0537 0.8764
Ag ×1 at 0.7124 0.5421 0.8700
Ag ×1 at 0.7593 0.3499 0.7250
Ag ×1 at 0.9863 0.4782 0.9972
Ag ×1 at 0.2721 0.0660 0.9779
O ×1 at 0.9262 0.7073 0.0634
O ×1 at 0.0850 0.5431 0.1908
O ×1 at 0.9228 0.2495 0.0664
O ×1 at 0.4044 0.7228 0.0778
O ×1 at 0.1042 0.0994 0.1662
O ×1 at 0.4171 0.4817 0.3201
O ×1 at 0.5636 0.5540 0.1903
O ×1 at 0.5851 0.4315 0.4413
O ×1 at 0.4575 0.0324 0.3146
O ×1 at 0.4462 0.3152 0.0655
O ×1 at 0.9063 0.4712 0.3250
O ×1 at 0.5763 0.1115 0.1783
O ×1 at 0.9040 0.1878 0.5754
O ×1 at 0.6706 0.8909 0.4261
O ×1 at 0.0944 0.3202 0.4383
O ×1 at 0.1132 0.0624 0.6742
O ×1 at 0.9426 0.7472 0.5597
O ×1 at 0.9725 0.9216 0.3090
O ×1 at 0.4132 0.0516 0.5213
O ×1 at 0.1019 0.8627 0.4254
O ×1 at 0.0754 0.6673 0.7294
O ×1 at 0.4015 0.8553 0.8237
O ×1 at 0.5502 0.9712 0.6893
O ×1 at 0.5690 0.8118 0.9435
O ×1 at 0.3938 0.3968 0.8099
O ×1 at 0.3805 0.6534 0.5757
O ×1 at 0.8280 0.8360 0.8209
O ×1 at 0.5912 0.5296 0.6737
O ×1 at 0.5907 0.2539 0.9199
O ×1 at 0.0415 0.6936 0.9258
O ×1 at 0.9096 0.2851 0.8075
O ×1 at 0.0581 0.2637 0.9326
Volume 84.1 Å³ per formula unit, formation energy -0.319 eV/atom

---

### Ag2ZnO4
Space group Imma (No. 74), 28 atoms in the conventional cell
Cell: a = 6.658 Å, b = 6.676 Å, c = 7.224 Å
Zn ×4 at 0.7500 0.2500 0.2500
Ag ×4 at 0.0000 0.7500 0.3903
Ag ×4 at 0.5000 0.0000 0.5000
O ×8 at 0.5000 0.0525 0.2216
O ×8 at 0.1957 0.7500 0.0336
Volume 80.3 Å³ per formula unit, formation energy -0.290 eV/atom


## Solid-state reactions, energies at 0 K

Ag2O + ZnI2 -> 2 AgI + ZnO   -225 ± 10 kJ/mol
3 Ag2O + Sr3N2 -> 2 Ag3N + 3 SrO   -752 ± 50 kJ/mol
3 CaO + 2 AlI3 -> 3 CaI2 + Al2O3   -785 ± 20 kJ/mol
BeBr2 + CaF2 -> BeF2 + CaBr2   -120 ± 4 kJ/mol
3 ZnF2 + 2 ScN -> Zn3N2 + 2 ScF3   -187 ± 40 kJ/mol
Na2O + CaCl2 -> 2 NaCl + CaO   -246 ± 10 kJ/mol
Zn3N2 + Y2S3 -> 3 ZnS + 2 YN   -151 ± 30 kJ/mol
3 BeS + 2 YN -> Be3N2 + Y2S3   -260 ± 30 kJ/mol


3 Ag2O + Gd2Se3 ⟶ 3 Ag2Se + Gd2O3   -815 ± 40 kJ/mol
LiI + RbBr ⟶ LiBr + RbI   -18 ± 3 kJ/mol


2 Ag2O + HfI4 → 4 AgI + HfO2   -193 ± 4 kcal/mol
2 Rb2S + HfTe2 → 2 Rb2Te + HfS2   -49 ± 6 kcal/mol
2 Ca3N2 + 3 HfBr4 → 6 CaBr2 + Hf3N4   -546 ± 20 kcal/mol
2 Li3N + 3 CdO → 3 Li2O + Cd3N2   -112 ± 11 kcal/mol
Li2Se + BeBr2 → 2 LiBr + BeSe   -28 ± 4 kcal/mol
3 LiCl + NdI3 → 3 LiI + NdCl3   -7 ± 1.7 kcal/mol
3 K2O + Lu2S3 → 3 K2S + Lu2O3   -198 ± 7 kcal/mol
3 Cs2S + Ga2Se3 → 3 Cs2Se + Ga2S3   -24 ± 10 kcal/mol
4 GdN + 3 HfO2 → 2 Gd2O3 + Hf3N4   -37 ± 13 kcal/mol
MgCl2 + ZnI2 → MgI2 + ZnCl2   18 ± 1 kcal/mol